Relaxed crystal structures (calculated, ±0.03 eV per atom)

Sr2YFe2O7
Space group Imma (No. 74), 48 atoms in the conventional cell
Cell: a = 5.264 Å, b = 24.463 Å, c = 5.264 Å
Sr ×8; neighbours 8 O at 2.57–3.24 Å
Y ×4; neighbours 8 O at 2.28–2.39 Å
Fe ×8; neighbours 5 O at 1.83–1.96 Å
O ×4; neighbours 4 Sr at 2.57 Å
O ×8; neighbours 2 Fe at 1.95 Å, 2 Y at 2.28 Å
O ×8; neighbours 2 Fe at 1.96 Å, 2 Y at 2.39 Å, 2 Sr at 3.24 Å
O ×8; neighbours 1 Fe at 1.83 Å, 4 Sr at 2.66–2.69 Å
Volume 169.5 Å³ per formula unit, formation energy -30.05 eV per formula unit

Na3LaZrSi2SO12
Space group Cc (No. 9), 80 atoms in the conventional cell
Cell: a = 15.744 Å, b = 9.184 Å, c = 9.320 Å, β = 124.53 °
Na ×4; neighbours 7 O at 2.24–2.87 Å
Na ×4; neighbours 7 O at 2.25–3.02 Å
Na ×4; neighbours 5 O at 2.31–2.94 Å
La ×4; neighbours 7 O at 2.27–3.18 Å
Zr ×4; neighbours 6 O at 2.01–2.30 Å
Si ×4; neighbours 4 O at 1.60–1.66 Å
Si ×4; neighbours 4 O at 1.59–1.68 Å
S ×4; neighbours 4 O at 1.46–1.48 Å
O ×4; neighbours 1 Si at 1.60 Å, 2 Na at 2.24–2.94 Å, 1 La at 2.31 Å
O ×4; neighbours 1 Si at 1.59 Å, 1 La at 2.27 Å, 2 Na at 2.40–2.87 Å
O ×4; neighbours 1 S at 1.47 Å, 1 Na at 2.24 Å, 1 La at 2.45 Å
O ×4; neighbours 1 S at 1.48 Å, 1 Zr at 2.30 Å, 1 Na at 2.95 Å
O ×4; neighbours 1 Si at 1.68 Å, 1 Zr at 2.01 Å, 2 Na at 2.42–3.02 Å
O ×4; neighbours 1 Si at 1.66 Å, 1 Zr at 2.06 Å, 1 Na at 2.49 Å, 1 La at 3.18 Å
O ×4; neighbours 1 S at 1.46 Å, 1 Na at 2.25 Å, 1 La at 2.70 Å
O ×4; neighbours 1 Si at 1.61 Å, 1 La at 2.39 Å, 2 Na at 2.43–2.46 Å
O ×4; neighbours 1 Si at 1.61 Å, 2 Na at 2.31–2.42 Å, 1 La at 2.35 Å
O ×4; neighbours 1 Si at 1.65 Å, 1 Zr at 2.09 Å, 3 Na at 2.33–2.85 Å
O ×4; neighbours 1 Si at 1.65 Å, 1 Zr at 2.03 Å, 2 Na at 2.51–2.63 Å
O ×4; neighbours 1 S at 1.47 Å, 1 Zr at 2.26 Å
Volume 277.5 Å³ per formula unit, formation energy -56.19 eV per formula unit